# Crystal structures (calculated, ±1.2 kcal/mol per atom)

### Ba2YC2O6F3
Space group Pbcn (No. 60), 56 atoms in the conventional cell
Cell: a = 9.418 Å, b = 6.899 Å, c = 11.743 Å
Ba ×8 at 0.8797 0.7389 0.0711; neighbours 4 F at 2.57–2.79 Å, 5 O at 2.75–2.83 Å
Y ×4 at 0.5000 0.7724 0.2500; neighbours 3 F at 2.27 Å, 6 O at 2.39–2.51 Å
C ×8 at 0.3055 0.4791 0.1791; neighbours 3 O at 1.27–1.29 Å
O ×8 at 0.2014 0.3799 0.1437; neighbours 1 C at 1.27 Å, 1 Y at 2.39 Å, 1 Ba at 2.76 Å
O ×8 at 0.4114 0.5198 0.1138; neighbours 1 C at 1.29 Å, 1 Y at 2.51 Å, 2 Ba at 2.75–2.81 Å
O ×8 at 0.8119 0.0435 0.2175; neighbours 1 C at 1.29 Å, 1 Y at 2.40 Å, 2 Ba at 2.79–2.83 Å
F ×4 at 0.5000 0.1012 0.2500; neighbours 1 Y at 2.27 Å, 2 Ba at 2.57 Å
F ×8 at 0.9056 0.3494 0.0778; neighbours 1 Y at 2.27 Å, 3 Ba at 2.70–2.79 Å
Volume 190.8 Å³ per formula unit, formation energy −1007 kcal/mol

---

### BaZnCO3F2
Space group P6_3/m (No. 176), 16 atoms in the conventional cell
Cell: a = 4.822 Å, c = 9.742 Å
Ba ×2 at 0.0000 0.0000 0.0000; neighbours 6 F at 2.82 Å, 6 O at 2.92 Å
Zn ×2 at 0.3333 0.6667 0.2500; neighbours 2 F at 2.00 Å, 3 O at 2.02 Å
C ×2 at 0.6667 0.3333 0.2500; neighbours 3 O at 1.28 Å
O ×6 at 0.6246 0.7296 0.7500; neighbours 1 C at 1.28 Å, 1 Zn at 2.02 Å, 2 Ba at 2.92 Å
F ×4 at 0.6667 0.3333 0.9548; neighbours 1 Zn at 2.00 Å, 3 Ba at 2.82 Å
Volume 98.1 Å³ per formula unit, formation energy −491 kcal/mol

---

### Ba10Ge3C3O26
Space group P1 (No. 1), 42 atoms in the conventional cell
Cell: a = 7.738 Å, b = 10.152 Å, c = 10.173 Å, α = 119.45 °, β = 90.53 °, γ = 90.04 °
Ba ×1 at 0.9871 0.6739 0.3342; neighbours 8 O at 2.55–3.62 Å
Ba ×1 at 0.5115 0.3315 0.6681; neighbours 9 O at 2.58–3.09 Å
Ba ×1 at 0.2428 0.7371 0.9887; neighbours 8 O at 2.56–3.15 Å
Ba ×1 at 0.2580 0.0092 0.7531; neighbours 8 O at 2.55–3.18 Å
Ba ×1 at 0.2566 0.2513 0.2619; neighbours 8 O at 2.56–3.37 Å
Ba ×1 at 0.7535 0.2633 0.0219; neighbours 11 O at 2.60–3.60 Å
Ba ×1 at 0.7367 0.9761 0.2642; neighbours 10 O at 2.55–3.60 Å
Ba ×1 at 0.7491 0.7826 0.7221; neighbours 11 O at 2.54–3.51 Å
Ba ×1 at 0.4663 0.6710 0.3362; neighbours 9 O at 2.77–2.97 Å
Ba ×1 at 0.0238 0.3251 0.6643; neighbours 9 O at 2.60–3.58 Å
Ge ×1 at 0.2460 0.6371 0.6152; neighbours 4 O at 1.74–1.77 Å
Ge ×1 at 0.2519 0.3822 0.0234; neighbours 4 O at 1.75–1.77 Å
Ge ×1 at 0.2414 0.9740 0.3606; neighbours 4 O at 1.75 Å
C ×1 at 0.7437 0.3807 0.4021; neighbours 4 O at 1.36 Å
C ×1 at 0.7474 0.5941 0.9729; neighbours 4 O at 1.36–1.37 Å
C ×1 at 0.7509 0.0251 0.6107; neighbours 4 O at 1.35–1.43 Å
O ×1 at 0.2660 0.1694 0.4756; neighbours 1 Ge at 1.75 Å, 3 Ba at 2.60–2.68 Å
O ×1 at 0.2681 0.5179 0.6924; neighbours 1 Ge at 1.74 Å, 3 Ba at 2.60–2.74 Å
O ×1 at 0.2718 0.3052 0.8282; neighbours 1 Ge at 1.75 Å, 3 Ba at 2.58–2.71 Å
O ×1 at 0.7433 0.8774 0.5020; neighbours 1 C at 1.36 Å, 4 Ba at 2.71–3.04 Å
O ×1 at 0.7331 0.5001 0.3759; neighbours 1 C at 1.37 Å, 4 Ba at 2.81–3.27 Å
O ×1 at 0.7403 0.6494 0.1243; neighbours 1 C at 1.36 Å, 4 Ba at 2.77–3.53 Å
O ×1 at 0.2098 0.8848 0.4685; neighbours 1 Ge at 1.75 Å, 3 Ba at 2.55–2.77 Å
O ×1 at 0.2019 0.5360 0.4205; neighbours 1 Ge at 1.75 Å, 3 Ba at 2.56–2.83 Å
O ×1 at 0.2047 0.5753 0.1153; neighbours 1 Ge at 1.75 Å, 3 Ba at 2.56–2.80 Å
O ×1 at 0.7651 0.1223 0.5567; neighbours 1 C at 1.35 Å, 3 Ba at 2.60–2.71 Å
O ×1 at 0.7856 0.4606 0.5520; neighbours 1 C at 1.36 Å, 3 Ba at 2.85–3.03 Å
O ×1 at 0.7780 0.4430 0.8892; neighbours 1 C at 1.36 Å, 3 Ba at 2.76–2.83 Å
O ×1 at 0.0701 0.9378 0.2317; neighbours 1 Ge at 1.76 Å, 4 Ba at 2.61–3.38 Å
O ×1 at 0.0860 0.7708 0.7205; neighbours 1 Ge at 1.77 Å, 4 Ba at 2.61–3.62 Å
O ×1 at 0.0890 0.2745 0.0488; neighbours 1 Ge at 1.77 Å, 3 Ba at 2.60–3.18 Å
O ×1 at 0.6173 0.0673 0.7201; neighbours 1 C at 1.43 Å, 4 Ba at 2.90–3.09 Å
O ×1 at 0.6014 0.2903 0.3679; neighbours 1 C at 1.36 Å, 4 Ba at 2.82–3.60 Å
O ×1 at 0.5898 0.6397 0.9490; neighbours 1 C at 1.37 Å, 4 Ba at 2.83–3.52 Å
O ×1 at 0.4241 0.8900 0.2509; neighbours 1 Ge at 1.75 Å, 3 Ba at 2.55–2.77 Å
O ×1 at 0.4349 0.7424 0.6371; neighbours 1 Ge at 1.76 Å, 3 Ba at 2.54–2.79 Å
O ×1 at 0.4422 0.3612 0.1077; neighbours 1 Ge at 1.76 Å, 3 Ba at 2.60–2.85 Å
O ×1 at 0.8754 0.0536 0.7264; neighbours 1 C at 1.43 Å, 4 Ba at 2.87–3.32 Å
O ×1 at 0.8568 0.2700 0.3114; neighbours 1 C at 1.37 Å, 4 Ba at 2.93–3.58 Å
O ×1 at 0.8812 0.6448 0.9215; neighbours 1 C at 1.37 Å, 3 Ba at 2.92–3.21 Å
O ×1 at 0.4505 0.0056 0.9983; neighbours 1 O at 1.33 Å, 6 Ba at 2.91–3.60 Å
O ×1 at 0.6209 0.9963 0.0086; neighbours 1 O at 1.33 Å, 3 Ba at 2.83 Å
Volume 695.9 Å³ per formula unit, formation energy −2205 kcal/mol

---

### BaH6C2N4O5
Space group P2_1/c (No. 14), 72 atoms in the conventional cell
Cell: a = 6.567 Å, b = 11.451 Å, c = 10.050 Å, β = 90.48 °
Ba ×4 at 0.4075 0.6908 0.4201; neighbours 7 O at 2.73–2.89 Å, 3 N at 3.01–3.03 Å
H ×4 at 0.9264 0.3329 0.3298; neighbours 1 O at 0.98 Å
H ×4 at 0.2003 0.0136 0.1616; neighbours 1 O at 0.98 Å
H ×4 at 0.0399 0.3041 0.1160; neighbours 1 O at 0.97 Å
H ×4 at 0.0669 0.1905 0.1963; neighbours 1 O at 0.98 Å
H ×4 at 0.0471 0.4080 0.4296; neighbours 1 O at 0.97 Å
H ×4 at 0.2570 0.0612 0.3015; neighbours 1 O at 0.98 Å
C ×4 at 0.3785 0.3997 0.3085; neighbours 2 O at 1.25 Å, 1 C at 1.49 Å
C ×4 at 0.3188 0.4556 0.1806; neighbours 2 N at 1.33 Å, 1 C at 1.49 Å
N ×4 at 0.3089 0.3991 0.0643; neighbours 1 N at 1.33 Å, 1 C at 1.34 Å, 1 Ba at 3.03 Å
N ×4 at 0.7200 0.0691 0.3328; neighbours 1 C at 1.33 Å, 1 N at 1.34 Å, 1 Ba at 3.01 Å
N ×4 at 0.2621 0.0178 0.4760; neighbours 2 N at 1.32–1.33 Å
N ×4 at 0.7534 0.0836 0.4632; neighbours 2 N at 1.32–1.34 Å, 1 Ba at 3.03 Å
O ×4 at 0.2533 0.0829 0.2067; neighbours 2 H at 0.98 Å, 1 Ba at 2.86 Å
O ×4 at 0.9094 0.3831 0.4079; neighbours 2 H at 0.97 Å, 1 Ba at 2.84 Å
O ×4 at 0.3268 0.4505 0.4148; neighbours 1 C at 1.26 Å, 2 Ba at 2.80–2.89 Å
O ×4 at 0.9720 0.2557 0.1809; neighbours 2 H at 0.97–0.98 Å, 1 Ba at 2.78 Å
O ×4 at 0.4789 0.3069 0.3043; neighbours 1 C at 1.25 Å, 2 Ba at 2.73–2.86 Å
Volume 188.9 Å³ per formula unit, formation energy −401 kcal/mol

---

### BaH10C3P3NO9
Space group P-1 (No. 2), 54 atoms in the conventional cell
Cell: a = 7.621 Å, b = 8.404 Å, c = 9.110 Å, α = 102.00 °, β = 96.11 °, γ = 107.35 °
Ba ×2 at 0.6062 0.7763 0.4443; neighbours 9 O at 2.69–3.00 Å
P ×2 at 0.7906 0.1652 0.8226; neighbours 3 O at 1.49–1.58 Å, 1 C at 1.83 Å
P ×2 at 0.8732 0.1861 0.4070; neighbours 3 O at 1.49–1.58 Å, 1 C at 1.82 Å
P ×2 at 0.4849 0.3898 0.1859; neighbours 3 O at 1.49–1.57 Å, 1 C at 1.83 Å
H ×2 at 0.9975 0.3016 0.7076; neighbours 1 O at 0.99 Å
H ×2 at 0.9989 0.0042 0.2875; neighbours 1 O at 1.01 Å
H ×2 at 0.3256 0.3727 0.9680; neighbours 1 O at 1.00 Å
H ×2 at 0.8127 0.4007 0.1001; neighbours 1 N at 1.03 Å
H ×2 at 0.0039 0.2024 0.0519; neighbours 1 C at 1.09 Å
H ×2 at 0.7900 0.0368 0.0377; neighbours 1 C at 1.09 Å
H ×2 at 0.0509 0.3829 0.2773; neighbours 1 C at 1.09 Å
H ×2 at 0.8746 0.4517 0.3536; neighbours 1 C at 1.09 Å
H ×2 at 0.5209 0.1533 0.0111; neighbours 1 C at 1.09 Å
H ×2 at 0.5582 0.1256 0.2004; neighbours 1 C at 1.09 Å
C ×2 at 0.8524 0.1654 0.0224; neighbours 2 H at 1.09 Å, 1 N at 1.50 Å, 1 P at 1.83 Å
C ×2 at 0.9047 0.3406 0.2900; neighbours 2 H at 1.09 Å, 1 N at 1.50 Å, 1 P at 1.82 Å
C ×2 at 0.5834 0.2170 0.1299; neighbours 2 H at 1.09 Å, 1 N at 1.50 Å, 1 P at 1.83 Å
N ×2 at 0.7896 0.2872 0.1330; neighbours 1 H at 1.03 Å, 3 C at 1.50 Å
O ×2 at 0.8049 0.9999 0.7299; neighbours 1 P at 1.51 Å, 1 Ba at 2.83 Å
O ×2 at 0.6079 0.1950 0.7995; neighbours 1 P at 1.49 Å, 1 Ba at 2.71 Å
O ×2 at 0.9577 0.3237 0.8081; neighbours 1 H at 0.99 Å, 1 P at 1.58 Å
O ×2 at 0.6867 0.1506 0.4547; neighbours 1 P at 1.49 Å, 2 Ba at 2.69–3.00 Å
O ×2 at 0.0443 0.2636 0.5301; neighbours 1 P at 1.50 Å, 1 Ba at 2.77 Å
O ×2 at 0.8709 0.0099 0.3031; neighbours 1 H at 1.01 Å, 1 P at 1.58 Å, 1 Ba at 2.97 Å
O ×2 at 0.6304 0.5502 0.1716; neighbours 1 P at 1.51 Å, 1 Ba at 2.86 Å
O ×2 at 0.4336 0.4020 0.3404; neighbours 1 P at 1.49 Å, 2 Ba at 2.69–2.92 Å
O ×2 at 0.3023 0.3331 0.0630; neighbours 1 H at 1.00 Å, 1 P at 1.57 Å
Volume 267.9 Å³ per formula unit, formation energy −849 kcal/mol

---

### BaRe2H12C3N6O11
Space group P2_1/c (No. 14), 140 atoms in the conventional cell
Cell: a = 13.459 Å, b = 7.698 Å, c = 14.782 Å, β = 94.94 °
Ba ×4 at 0.1242 0.6112 0.9138; neighbours 9 O at 2.68–2.85 Å
Re ×4 at 0.0173 0.8773 0.1291; neighbours 4 O at 1.72–1.74 Å
Re ×4 at 0.3692 0.9328 0.9130; neighbours 4 O at 1.73 Å
H ×4 at 0.7778 0.6448 0.7491; neighbours 1 N at 1.01 Å
H ×4 at 0.8597 0.4709 0.7606; neighbours 1 N at 1.01 Å
H ×4 at 0.7415 0.7917 0.8826; neighbours 1 N at 1.01 Å
H ×4 at 0.8282 0.7798 0.9766; neighbours 1 N at 1.01 Å
H ×4 at 0.3162 0.6456 0.6287; neighbours 1 N at 1.01 Å
H ×4 at 0.2368 0.7155 0.7050; neighbours 1 N at 1.01 Å
H ×4 at 0.4208 0.4139 0.6656; neighbours 1 N at 1.01 Å
H ×4 at 0.3992 0.2870 0.7600; neighbours 1 N at 1.01 Å
H ×4 at 0.4727 0.4475 0.1413; neighbours 1 N at 1.01 Å
H ×4 at 0.3949 0.6138 0.1733; neighbours 1 N at 1.01 Å
H ×4 at 0.4428 0.3176 0.0042; neighbours 1 N at 1.01 Å
H ×4 at 0.3535 0.4050 0.9233; neighbours 1 N at 1.01 Å
C ×4 at 0.8558 0.6174 0.8744; neighbours 1 O at 1.26 Å, 2 N at 1.34 Å
C ×4 at 0.3147 0.5053 0.7460; neighbours 1 O at 1.25 Å, 2 N at 1.35 Å
C ×4 at 0.3599 0.5190 0.0470; neighbours 1 O at 1.25 Å, 2 N at 1.34 Å
N ×4 at 0.8294 0.5767 0.7875; neighbours 2 H at 1.01 Å, 1 C at 1.34 Å
N ×4 at 0.8075 0.7485 0.9115; neighbours 2 H at 1.01 Å, 1 C at 1.34 Å
N ×4 at 0.2998 0.6502 0.6943; neighbours 2 H at 1.01 Å, 1 C at 1.36 Å
N ×4 at 0.3805 0.3884 0.7185; neighbours 2 H at 1.01 Å, 1 C at 1.35 Å
N ×4 at 0.4094 0.5173 0.1304; neighbours 2 H at 1.01 Å, 1 C at 1.35 Å
N ×4 at 0.3865 0.4006 0.9873; neighbours 2 H at 1.01 Å, 1 C at 1.34 Å
O ×4 at 0.0919 0.8697 0.0398; neighbours 1 Re at 1.73 Å, 1 Ba at 2.79 Å
O ×4 at 0.9115 0.7509 0.1047; neighbours 1 Re at 1.74 Å, 1 Ba at 2.84 Å
O ×4 at 0.9835 0.0894 0.1464; neighbours 1 Re at 1.72 Å, 1 Ba at 2.83 Å
O ×4 at 0.0856 0.8041 0.2266; neighbours 1 Re at 1.74 Å, 1 Ba at 2.85 Å
O ×4 at 0.2458 0.8867 0.8777; neighbours 1 Re at 1.73 Å, 1 Ba at 2.76 Å
O ×4 at 0.3824 0.9903 0.0266; neighbours 1 Re at 1.73 Å
O ×4 at 0.4056 0.1065 0.8496; neighbours 1 Re at 1.73 Å
O ×4 at 0.4454 0.7587 0.8927; neighbours 1 Re at 1.73 Å
O ×4 at 0.9251 0.5371 0.9193; neighbours 1 C at 1.26 Å, 2 Ba at 2.75–2.85 Å
O ×4 at 0.2700 0.4793 0.8151; neighbours 1 C at 1.25 Å, 1 Ba at 2.74 Å
O ×4 at 0.2902 0.6242 0.0276; neighbours 1 C at 1.25 Å, 1 Ba at 2.68 Å
Volume 381.5 Å³ per formula unit, formation energy −818 kcal/mol

* * *

# Crystal structure

### BaH6C2N2S2O3
Space group C2/m (No. 12), 64 atoms in the conventional cell
Cell: a = 15.515 Å, b = 4.463 Å, c = 13.480 Å, β = 101.35 °
Ba ×4; neighbours 4 O at 2.68–2.86 Å, 4 N at 2.88–2.92 Å, 1 S at 3.39 Å
H ×8; neighbours 1 O at 0.97 Å
H ×8; neighbours 1 O at 0.97 Å
H ×4; neighbours 1 O at 0.97 Å
H ×4; neighbours 1 O at 0.97 Å
C ×4; neighbours 1 N at 1.17 Å, 1 S at 1.65 Å
C ×4; neighbours 1 N at 1.18 Å, 1 S at 1.65 Å
S ×4; neighbours 1 C at 1.65 Å, 1 Ba at 3.39 Å
S ×4; neighbours 1 C at 1.65 Å
N ×4; neighbours 1 C at 1.17 Å, 2 Ba at 2.92 Å
N ×4; neighbours 1 C at 1.18 Å, 2 Ba at 2.88 Å
O ×4; neighbours 2 H at 0.97 Å, 1 Ba at 2.69 Å
O ×4; neighbours 2 H at 0.97 Å, 1 Ba at 2.68 Å
O ×4; neighbours 2 H at 0.97 Å, 2 Ba at 2.86 Å
Volume 228.8 Å³ per formula unit, formation energy -322 kcal/mol